# Relaxed crystal structures (calculated, from a machine-learned potential, ±0.03 eV per atom)

CPN3SO2
Space group P2_1/c (No. 14), 64 atoms in the conventional cell
Cell: a = 7.249 Å, b = 14.446 Å, c = 11.469 Å, β = 128.71 °
P ×4 at 0.6192 0.4773 0.8975
P ×4 at 0.0249 0.9039 0.6194
C ×4 at 0.4930 0.1955 0.9999
C ×4 at 0.7515 0.4848 0.4632
S ×4 at 0.5971 0.0963 0.7096
S ×4 at 0.9018 0.3736 0.6718
N ×4 at 0.7314 0.7287 0.6104
N ×4 at 0.6869 0.2046 0.1285
N ×4 at 0.3342 0.1563 0.8590
N ×4 at 0.8018 0.4734 0.5997
N ×4 at 0.2735 0.5940 0.6138
N ×4 at 0.7270 0.9345 0.9072
O ×4 at 0.5245 0.3955 0.9169
O ×4 at 0.9715 0.8280 0.5204
O ×4 at 0.2461 0.9660 0.6707
O ×4 at 0.1746 0.4791 0.9396
Volume 117.2 Å³ per formula unit, formation energy 0.04 eV per formula unit

---

Sn4CP3N3O12
Space group P4_3 (No. 78), 92 atoms in the conventional cell
Cell: a = 8.762 Å, c = 18.902 Å
Sn ×4 at 0.1530 0.1248 0.2161
Sn ×4 at 0.5719 0.0630 0.4486
Sn ×4 at 0.0253 0.2892 0.4923
Sn ×4 at 0.5272 0.6701 0.5473
P ×4 at 0.9132 0.6132 0.5487
P ×4 at 0.9117 0.0903 0.3590
P ×4 at 0.3903 0.3903 0.4572
C ×4 at 0.7412 0.2505 0.5713
N ×4 at 0.7305 0.3073 0.6398
N ×4 at 0.6143 0.2340 0.6149
N ×4 at 0.8036 0.2220 0.5135
O ×4 at 0.9429 0.0867 0.2776
O ×4 at 0.7331 0.0859 0.3564
O ×4 at 0.2430 0.2948 0.4672
O ×4 at 0.0504 0.9682 0.1466
O ×4 at 0.2215 0.9351 0.2741
O ×4 at 0.4439 0.4507 0.5289
O ×4 at 0.4109 0.9858 0.3708
O ×4 at 0.0002 0.5139 0.4928
O ×4 at 0.7451 0.5707 0.5489
O ×4 at 0.9795 0.2359 0.3893
O ×4 at 0.5071 0.2823 0.4245
O ×4 at 0.3636 0.5253 0.4073
Volume 362.8 Å³ per formula unit, formation energy -34.91 eV per formula unit